## Polymorphs of ZnSnF5 (computed, ±7 meV/atom)

a) P1, 101.8 Å³ per formula unit, relative energy 25 meV/atom; a = 4.992 Å, b = 5.611 Å, c = 7.654 Å, α = 103.8 °, β = 99.6 °, γ = 94.9 °
   Zn: 5 to 6 F at 1.88–2.14 Å
   Sn: 5 to 6 F at 1.95–2.58 Å
   F: 1 to 2 Sn at 1.95–2.58 Å, 0 to 2 Zn at 1.88–2.14 Å
b) P2_1, 92.9 Å³ per formula unit, relative energy 0 meV/atom; a = 5.089 Å, b = 10.049 Å, c = 7.336 Å, β = 97.8 °
   Zn: 5 to 6 F at 1.92–2.17 Å
   Sn: 5 to 6 F at 1.94–2.71 Å
   F: 0 to 2 Zn at 1.92–2.17 Å, 1 to 2 Sn at 1.94–2.71 Å


## Polymorphs of ZnSnO3 (±0.8 kcal/mol)

A) R-3, 56.1 Å³ per formula unit, energy above the lowest 2.1 kcal/mol
   Zn: 6 O at 2.03–2.28 Å
   Sn: 6 O at 2.02–2.10 Å
   O: 2 Sn at 2.02–2.10 Å, 2 Zn at 2.03–2.28 Å

B) R3c, 55.2 Å³ per formula unit, energy above the lowest 0.0 kcal/mol
   Zn: 6 O at 2.00–2.30 Å
   Sn: 6 O at 2.03–2.09 Å
   O: 2 Zn at 2.00–2.30 Å, 2 Sn at 2.03–2.09 Å

C) Amm2, 66.2 Å³ per formula unit, energy above the lowest 20.8 kcal/mol
   Zn: 6 O at 2.03–2.28 Å
   Sn: 5 O at 1.93–2.02 Å
   O: 2 Sn at 2.02 Å, 2 Zn at 2.13 Å
   O: 1 Sn at 1.93 Å, 2 Zn at 2.03 Å
   O: 2 Sn at 2.01 Å, 2 Zn at 2.28 Å

D) Pnma, 54.1 Å³ per formula unit, energy above the lowest 4.5 kcal/mol
   Zn: 4 O at 2.00–2.11 Å
   Sn: 6 O at 2.02–2.10 Å
   O: 2 Zn at 2.04–2.11 Å, 2 Sn at 2.10 Å
   O: 1 Zn at 2.00 Å, 2 Sn at 2.02–2.04 Å


## Polymorphs of ZnSnP2 (±3 kJ/mol)

1) I-42d, 89.6 Å³ per formula unit, relative energy 0.0 kJ/mol; a = 5.635 Å, c = 11.293 Å
   Zn (0.000, 0.000, 0.500): 4 P at 2.38 Å
   Sn (0.500, 0.500, 0.500): 4 P at 2.50 Å
   P (0.250, 0.232, 0.375): 2 Zn at 2.38 Å, 2 Sn at 2.50 Å
2) P-4m2, 89.5 Å³ per formula unit, relative energy 1.0 kJ/mol; a = 3.989 Å, c = 5.627 Å
   Zn (0.000, 0.000, 0.500): 4 P at 2.38 Å
   Sn (0.500, 0.500, 0.000): 4 P at 2.51 Å
   P (0.000, 0.500, 0.730): 2 Zn at 2.38 Å, 2 Sn at 2.51 Å